Crystal structure (calculated, ±3 kJ/mol per atom)

### MgBi2O4
Space group C2/m (No. 12), 14 atoms in the conventional cell
Cell: a = 10.221 Å, b = 3.341 Å, c = 6.695 Å, β = 115.57 °
Mg ×2 at 0.5000 0.5000 0.5000; neighbours 6 O at 2.04–2.19 Å
Bi ×4 at 0.7957 0.0000 0.7743; neighbours 6 O at 2.12–2.67 Å
O ×4 at 0.3309 0.5000 0.1927; neighbours 1 Mg at 2.04 Å, 3 Bi at 2.18–2.67 Å
O ×4 at 0.3774 0.0000 0.5481; neighbours 3 Bi at 2.12–2.62 Å, 2 Mg at 2.19 Å
Volume 103.1 Å³ per formula unit, formation energy -1138 kJ/mol


Crystal structure (±0.03 eV per atom)

MgBi4O8
Space group P1 (No. 1), 13 atoms in the conventional cell
Cell: a = 5.530 Å, b = 6.396 Å, c = 7.083 Å, α = 95.64 °, β = 112.78 °, γ = 112.57 °
Mg ×1 at 0.1676 0.9720 0.4618; neighbours 5 O at 2.00–2.39 Å
Bi ×1 at 0.9406 0.4755 0.6054; neighbours 5 O at 2.11–2.65 Å
Bi ×1 at 0.1910 0.3868 0.2288; neighbours 7 O at 2.17–2.77 Å
Bi ×1 at 0.4702 0.0104 0.0550; neighbours 6 O at 2.07–2.19 Å
Bi ×1 at 0.6236 0.5427 0.9602; neighbours 6 O at 2.16–2.89 Å
O ×1 at 0.2489 0.8590 0.7225; neighbours 1 Mg at 2.00 Å, 2 Bi at 2.10–2.22 Å
O ×1 at 0.2529 0.3595 0.6142; neighbours 3 Bi at 2.11–2.65 Å, 1 Mg at 2.39 Å
O ×1 at 0.8840 0.0258 0.2127; neighbours 1 Mg at 2.02 Å, 3 Bi at 2.08–2.89 Å
O ×1 at 0.2840 0.6524 0.0244; neighbours 4 Bi at 2.07–2.65 Å
O ×1 at 0.7609 0.2669 0.9577; neighbours 3 Bi at 2.17–2.19 Å
O ×1 at 0.2909 0.2473 0.9871; neighbours 3 Bi at 2.11–2.20 Å
O ×1 at 0.9169 0.5962 0.3254; neighbours 1 Mg at 2.14 Å, 3 Bi at 2.17–2.60 Å
O ×1 at 0.4683 0.1056 0.3448; neighbours 1 Mg at 2.07 Å, 3 Bi at 2.09–2.77 Å
Volume 204.1 Å³ per formula unit, formation energy -16.54 eV per formula unit